# Crystal structures (calculated, ±0.7 kcal/mol per atom)

### Na3CrCl6
Space group P-31c (No. 163), 20 atoms in the conventional cell
Cell: a = 6.754 Å, c = 11.925 Å
Na ×2 at 0.0000 0.0000 0.7500
Na ×4 at 0.6667 0.3333 0.4569
Cr ×2 at 0.3333 0.6667 0.2500
Cl ×12 at 0.3788 0.3221 0.8659
Volume 235.6 Å³ per formula unit, formation energy -427 kcal/mol

### NaCr12Si8ClO28
Space group I4mm (No. 107), 100 atoms in the conventional cell
Cell: a = 10.236 Å, c = 12.967 Å
Na ×2 at 0.0000 0.0000 0.0505
Cr ×8 at 0.2732 0.5000 0.7876
Cr ×8 at 0.2306 0.0000 0.7158
Cr ×8 at 0.1725 0.5000 0.9995
Si ×8 at 0.2821 0.2821 0.6116
Si ×8 at 0.2162 0.2162 0.8891
Cl ×2 at 0.0000 0.0000 0.4209
O ×16 at 0.1853 0.3716 0.8837
O ×16 at 0.3119 0.1267 0.6165
O ×8 at 0.3584 0.3584 0.7021
O ×8 at 0.1430 0.1430 0.7954
O ×8 at 0.3375 0.3375 0.5009
Volume 679.4 Å³ per formula unit, formation energy -2902 kcal/mol

### Rb2NaCrCl6
Space group Fm-3m (No. 225), 40 atoms in the conventional cell
Cell: a = 10.034 Å
Rb ×8 at 0.2500 0.2500 0.2500
Na ×4 at 0.5000 0.0000 0.0000
Cr ×4 at 0.5000 0.0000 0.5000
Cl ×24 at 0.2332 0.0000 0.0000
Volume 252.6 Å³ per formula unit, formation energy -452 kcal/mol

### CrClO
Space group Pmmn (No. 59), 6 atoms in the conventional cell, origin choice 2
Cell: a = 3.174 Å, b = 3.853 Å, c = 7.686 Å
Cr ×2 at 0.7500 0.2500 0.6084
Cl ×2 at 0.7500 0.7500 0.1724
O ×2 at 0.2500 0.2500 0.4454
Volume 47.0 Å³ per formula unit, formation energy -134 kcal/mol

### Pb5Cr3ClO12
Space group P6_3/m (No. 176), 42 atoms in the conventional cell
Cell: a = 10.174 Å, c = 7.282 Å
Cr ×6 at 0.3814 0.4078 0.2500
Pb ×4 at 0.3333 0.6667 0.5060
Pb ×6 at 0.0100 0.2543 0.2500
Cl ×2 at 0.0000 0.0000 0.5000
O ×6 at 0.6778 0.1675 0.2500
O ×12 at 0.2667 0.3596 0.4363
O ×6 at 0.4822 0.6036 0.2500
Volume 326.4 Å³ per formula unit, formation energy -737 kcal/mol

### Rb2CrCl5O
Space group Pnma (No. 62), 36 atoms in the conventional cell
Cell: a = 13.355 Å, b = 9.839 Å, c = 6.836 Å
Rb ×8 at 0.3581 0.5009 0.3143
Cr ×4 at 0.0993 0.7500 0.3139
Cl ×4 at 0.0033 0.7500 0.0325
Cl ×4 at 0.2430 0.7500 0.0821
Cl ×4 at 0.2229 0.7500 0.5484
Cl ×8 at 0.1074 0.5151 0.3019
O ×4 at 0.0093 0.7500 0.4599
Volume 224.6 Å³ per formula unit, formation energy -355 kcal/mol